## Q3CrS6 in Pnnm (No. 58): Q = Ce, Sm, Tb, Dy, Ho, Er and Tm (calculated, from a machine-learned potential, ±0.03 eV/atom)

compound  a (Å)   b (Å)   c (Å)  volume per formula unit (Å³)  Q–S distance (Å)  formation energy from the elements (eV/atom)
Ce3CrS6   13.645  16.091  3.893  213.7                         2.80              -2.081
Sm3CrS6   13.381  15.942  3.815  203.5                         2.74              -2.032
Tb3CrS6   13.230  15.841  3.760  197.0                         2.70              -2.041
Dy3CrS6   13.201  15.829  3.746  195.7                         2.69              -2.043
Ho3CrS6   13.156  15.800  3.732  193.9                         2.68              -2.042
Er3CrS6   13.124  15.771  3.718  192.4                         2.67              -2.044
Tm3CrS6   13.088  15.753  3.703  190.9                         2.67              -2.012